# Y2Mn3O9 polymorphs (calculated, from a machine-learned potential, ±7 meV/atom)

a) Pnma, 149.2 Å³ per formula unit, energy above the lowest 0 meV/atom
   Y: 10 O at 2.24–3.05 Å
   Mn: 6 O at 1.87–1.93 Å
   O: 2 Mn at 1.87–1.93 Å, 2 to 3 Y at 2.24–3.05 Å

b) P2_1, 192.4 Å³ per formula unit, energy above the lowest 176 meV/atom
   Y: 7 O at 2.17–3.00 Å
   Mn: 5 O at 1.69–2.44 Å, 0 to 1 Mn at 2.79 Å
   O: 1 to 3 Mn at 1.69–2.44 Å, 0 to 2 Y at 2.17–3.00 Å

c) Cmc2_1, 162.2 Å³ per formula unit, energy above the lowest 146 meV/atom
   Y: 9 O at 2.23–3.10 Å
   Mn: 5 to 6 O at 1.64–2.62 Å, 0 to 2 Mn at 2.76 Å
   O: 1 to 4 Mn at 1.64–2.62 Å, 1 to 3 Y at 2.23–3.10 Å